## Crystal structures (calculated, ±1.2 kcal/mol per atom)

PrCuGe
Space group P-6m2 (No. 187), 3 atoms in the conventional cell
Cell: a = 4.195 Å, c = 4.074 Å
Pr ×1 at 0.0000 0.0000 0.5000; neighbours 6 Cu at 3.16 Å, 6 Ge at 3.16 Å, 8 Pr at 4.07–4.19 Å
Cu ×1 at 0.3333 0.6667 0.0000; neighbours 3 Ge at 2.42 Å, 6 Pr at 3.16 Å
Ge ×1 at 0.6667 0.3333 0.0000; neighbours 3 Cu at 2.42 Å, 6 Pr at 3.16 Å
Volume 62.1 Å³ per formula unit, formation energy -50 kcal/mol
Same arrangement of atoms: LaAgSi, YNiAs, NdCuGe, TmPtP

FeB4O7
Space group Cmcm (No. 63), 48 atoms in the conventional cell
Cell: a = 10.838 Å, b = 6.489 Å, c = 5.170 Å
Fe ×4 at 0.0000 0.2390 0.7500; neighbours 5 O at 2.06–2.09 Å
B ×8 at 0.7953 0.5000 0.0000; neighbours 4 O at 1.44–1.54 Å
B ×8 at 0.8820 0.1941 0.2500; neighbours 4 O at 1.43–1.55 Å
O ×4 at 0.0000 0.9165 0.7500; neighbours 2 B at 1.47 Å, 1 Fe at 2.09 Å
O ×8 at 0.7187 0.4755 0.7500; neighbours 3 B at 1.54 Å
O ×16 at 0.8700 0.3181 0.0228; neighbours 2 B at 1.43 Å, 1 Fe at 2.06 Å
Volume 90.9 Å³ per formula unit, formation energy -696 kcal/mol

Li2Fe3WO8
Space group P1 (No. 1), 56 atoms in the conventional cell
Cell: a = 8.421 Å, b = 8.440 Å, c = 8.445 Å, α = 90.11 °, β = 90.08 °, γ = 90.14 °
Li ×1 at 0.0007 0.9975 0.0002; neighbours 4 O at 1.97–2.02 Å
Li ×1 at 0.7463 0.2568 0.7484; neighbours 4 O at 1.96–1.99 Å
Li ×1 at 0.2532 0.7544 0.7497; neighbours 4 O at 1.98–2.03 Å
Li ×1 at 0.9978 0.5015 0.5016; neighbours 4 O at 1.95–2.02 Å
Li ×1 at 0.4960 0.0043 0.4981; neighbours 4 O at 1.98–2.01 Å
Li ×1 at 0.7571 0.7399 0.2498; neighbours 4 O at 1.96–1.99 Å
Li ×1 at 0.2477 0.2479 0.2528; neighbours 4 O at 1.97–2.01 Å
Li ×1 at 0.5059 0.4942 0.9994; neighbours 4 O at 1.96–2.03 Å
Fe ×1 at 0.8647 0.6274 0.8794; neighbours 6 O at 1.93–2.17 Å
Fe ×1 at 0.6197 0.8732 0.8781; neighbours 6 O at 1.97–2.19 Å
Fe ×1 at 0.3742 0.1171 0.8681; neighbours 6 O at 1.92–2.14 Å
Fe ×1 at 0.6237 0.6173 0.6364; neighbours 6 O at 1.91–2.17 Å
Fe ×1 at 0.3805 0.3708 0.6256; neighbours 6 O at 1.96–2.10 Å
Fe ×1 at 0.1322 0.1250 0.6170; neighbours 6 O at 1.93–2.13 Å
Fe ×1 at 0.6350 0.3709 0.3795; neighbours 6 O at 1.93–2.17 Å
Fe ×1 at 0.8802 0.1280 0.3737; neighbours 6 O at 1.99–2.19 Å
Fe ×1 at 0.1264 0.8818 0.3690; neighbours 6 O at 1.94–2.13 Å
Fe ×1 at 0.8705 0.3800 0.1375; neighbours 6 O at 1.92–2.22 Å
Fe ×1 at 0.1170 0.6372 0.1250; neighbours 6 O at 1.90–2.18 Å
Fe ×1 at 0.3713 0.8786 0.1187; neighbours 6 O at 1.97–2.19 Å
W ×1 at 0.1231 0.3761 0.8777; neighbours 6 O at 1.90–1.95 Å
W ×1 at 0.8686 0.8810 0.6205; neighbours 6 O at 1.88–1.98 Å
W ×1 at 0.3772 0.6228 0.3690; neighbours 6 O at 1.88–1.98 Å
W ×1 at 0.6248 0.1141 0.1209; neighbours 6 O at 1.86–2.05 Å
O ×1 at 0.8976 0.3833 0.8766; neighbours 1 W at 1.90 Å, 1 Li at 1.98 Å, 2 Fe at 2.08–2.22 Å
O ×1 at 0.1214 0.6038 0.8827; neighbours 1 W at 1.92 Å, 1 Li at 2.03 Å, 2 Fe at 2.07–2.17 Å
O ×1 at 0.3865 0.8912 0.8866; neighbours 3 Fe at 1.92–1.97 Å, 1 Li at 1.98 Å
O ×1 at 0.8684 0.8651 0.8523; neighbours 1 W at 1.96 Å, 1 Li at 2.01 Å, 2 Fe at 2.02–2.11 Å
O ×1 at 0.6159 0.1308 0.8957; neighbours 1 W at 1.91 Å, 1 Li at 1.97 Å, 2 Fe at 2.05–2.18 Å
O ×1 at 0.6367 0.6286 0.8616; neighbours 3 Fe at 1.91–2.07 Å, 1 Li at 1.96 Å
O ×1 at 0.3530 0.3698 0.8661; neighbours 1 W at 1.94 Å, 1 Li at 2.00 Å, 2 Fe at 2.04–2.14 Å
O ×1 at 0.1324 0.1471 0.8685; neighbours 1 W at 1.94 Å, 1 Li at 2.02 Å, 2 Fe at 2.05–2.13 Å
O ×1 at 0.8669 0.6463 0.6359; neighbours 1 W at 1.98 Å, 1 Li at 2.00 Å, 2 Fe at 2.06 Å
O ×1 at 0.6463 0.8670 0.6206; neighbours 1 W at 1.88 Å, 1 Li at 2.01 Å, 2 Fe at 2.12–2.19 Å
O ×1 at 0.3630 0.1390 0.6373; neighbours 3 Fe at 1.95 Å, 1 Li at 1.98 Å
O ×1 at 0.3826 0.6169 0.6030; neighbours 1 W at 1.98 Å, 1 Li at 2.02 Å, 2 Fe at 2.05–2.09 Å
O ×1 at 0.1317 0.3672 0.6468; neighbours 1 W at 1.95 Å, 1 Li at 2.02 Å, 2 Fe at 2.06–2.10 Å
O ×1 at 0.6119 0.3872 0.6103; neighbours 3 Fe at 1.96 Å, 1 Li at 1.96 Å
O ×1 at 0.8811 0.1038 0.6291; neighbours 1 W at 1.88 Å, 1 Li at 1.99 Å, 2 Fe at 2.12–2.17 Å
O ×1 at 0.1031 0.8840 0.6172; neighbours 1 W at 1.98 Å, 1 Li at 2.01 Å, 2 Fe at 2.05–2.11 Å
O ×1 at 0.6029 0.6170 0.3800; neighbours 1 W at 1.90 Å, 1 Li at 1.99 Å, 2 Fe at 2.09–2.17 Å
O ×1 at 0.3787 0.3949 0.3851; neighbours 1 W at 1.93 Å, 1 Li at 2.00 Å, 2 Fe at 2.04–2.17 Å
O ×1 at 0.1155 0.1112 0.3891; neighbours 3 Fe at 1.93–1.99 Å, 1 Li at 1.97 Å
O ×1 at 0.6308 0.1341 0.3529; neighbours 1 W at 1.97 Å, 1 Li at 2.00 Å, 2 Fe at 2.01–2.11 Å
O ×1 at 0.8852 0.8697 0.3965; neighbours 1 W at 1.90 Å, 1 Li at 1.97 Å, 2 Fe at 2.05–2.19 Å
O ×1 at 0.8639 0.3712 0.3644; neighbours 3 Fe at 1.92–2.06 Å, 1 Li at 1.95 Å
O ×1 at 0.1465 0.6306 0.3682; neighbours 1 W at 1.94 Å, 1 Li at 2.01 Å, 2 Fe at 2.07–2.13 Å
O ×1 at 0.3681 0.8511 0.3700; neighbours 1 W at 1.93 Å, 1 Li at 2.00 Å, 2 Fe at 2.05–2.14 Å
O ×1 at 0.6348 0.3561 0.1383; neighbours 1 Li at 1.98 Å, 2 Fe at 2.00–2.04 Å, 1 W at 2.05 Å
O ×1 at 0.8521 0.1389 0.1216; neighbours 1 W at 1.92 Å, 1 Li at 2.01 Å, 2 Fe at 2.04–2.14 Å
O ×1 at 0.1286 0.8617 0.1406; neighbours 3 Fe at 1.90–2.06 Å, 1 Li at 1.97 Å
O ×1 at 0.1175 0.3794 0.1028; neighbours 1 W at 1.90 Å, 1 Li at 2.01 Å, 2 Fe at 2.10–2.18 Å
O ×1 at 0.3657 0.6211 0.1470; neighbours 1 W at 1.88 Å, 1 Li at 2.03 Å, 2 Fe at 2.11–2.19 Å
O ×1 at 0.8882 0.6100 0.1092; neighbours 3 Fe at 1.94–1.96 Å, 1 Li at 1.96 Å
O ×1 at 0.6307 0.8942 0.1315; neighbours 1 W at 1.86 Å, 1 Li at 1.96 Å, 2 Fe at 2.15–2.19 Å
O ×1 at 0.3984 0.1303 0.1166; neighbours 1 W at 1.91 Å, 1 Li at 1.98 Å, 2 Fe at 2.11–2.14 Å
Volume 150.0 Å³ per formula unit, formation energy -629 kcal/mol


## Crystal structure (±0.05 eV per atom)

### Gd4CoB13
Space group P4nc (No. 104), 36 atoms in the conventional cell
Cell: a = 7.208 Å, c = 7.542 Å
Gd ×8; neighbours 15 B at 2.66–3.00 Å, 1 Co at 2.78 Å, 7 Gd at 3.53–3.93 Å
Co ×2; neighbours 8 B at 2.14 Å, 4 Gd at 2.78 Å
B ×2; neighbours 4 B at 1.72 Å, 4 Gd at 2.66 Å
B ×8; neighbours 3 B at 1.75–1.82 Å, 6 Gd at 2.76–3.00 Å
B ×8; neighbours 3 B at 1.75–1.80 Å, 1 Co at 2.15 Å, 4 Gd at 2.66–2.81 Å
B ×8; neighbours 4 B at 1.72–1.83 Å, 1 Co at 2.14 Å, 4 Gd at 2.68–2.79 Å
Volume 195.9 Å³ per formula unit, formation energy −9.08 eV per formula unit